# Relaxed crystal structures (computed, ±5 kJ/mol per atom)

KV15S24
Space group P-1 (No. 2), 40 atoms in the conventional cell
Cell: a = 8.683 Å, b = 9.294 Å, c = 10.002 Å, α = 62.56 °, β = 72.15 °, γ = 80.71 °
K ×1 at 0.0000 0.5000 0.5000; neighbours 10 S at 2.89–3.47 Å
V ×1 at 0.0000 0.0000 0.0000; neighbours 6 S at 2.38–2.51 Å, 2 V at 2.73 Å
V ×2 at 0.3179 0.2402 0.3213; neighbours 6 S at 2.37–2.49 Å, 1 V at 2.79 Å
V ×2 at 0.8213 0.0471 0.4341; neighbours 6 S at 2.30–2.49 Å, 2 V at 2.74–2.79 Å
V ×2 at 0.5986 0.4910 0.1970; neighbours 7 S at 2.29–3.13 Å
V ×2 at 0.6447 0.2792 0.6894; neighbours 5 S at 2.11–2.63 Å
V ×2 at 0.7532 0.2875 0.0124; neighbours 7 S at 2.40–2.55 Å
V ×2 at 0.2476 0.1913 0.0586; neighbours 6 S at 2.35–2.47 Å
V ×2 at 0.9537 0.1158 0.7101; neighbours 6 S at 2.29–2.56 Å, 2 V at 2.73–2.74 Å
S ×2 at 0.2572 0.1613 0.5928; neighbours 3 V at 2.30–2.55 Å, 1 K at 3.47 Å
S ×2 at 0.2729 0.9286 0.0550; neighbours 5 V at 2.43–2.63 Å
S ×2 at 0.9775 0.8018 0.5660; neighbours 4 V at 2.40–2.48 Å, 1 K at 3.13 Å
S ×2 at 0.3332 0.6038 0.5531; neighbours 2 V at 2.11–2.47 Å, 1 K at 3.45 Å
S ×2 at 0.6104 0.2005 0.2964; neighbours 4 V at 2.41–2.51 Å
S ×2 at 0.0068 0.2779 0.8163; neighbours 3 V at 2.37–2.48 Å, 1 K at 2.89 Å
S ×2 at 0.7062 0.0154 0.6926; neighbours 5 V at 2.36–2.56 Å
S ×2 at 0.8380 0.5223 0.0091; neighbours 3 V at 2.29–2.47 Å
S ×2 at 0.3772 0.2655 0.7936; neighbours 3 V at 2.23–2.35 Å
S ×2 at 0.6942 0.4764 0.7508; neighbours 4 V at 2.32–2.55 Å, 1 K at 3.00 Å
S ×2 at 0.9647 0.1469 0.1598; neighbours 5 V at 2.29–2.52 Å
S ×2 at 0.4634 0.3247 0.0473; neighbours 5 V at 2.36–3.13 Å
Volume 681.6 Å³ per formula unit, formation energy -3150 kJ/mol

C3PN3
Space group I-42d (No. 122), 112 atoms in the conventional cell
Cell: a = 13.922 Å, c = 10.371 Å
P ×16 at 0.2369 0.9965 0.6519; neighbours 3 C at 1.80 Å
C ×16 at 0.9469 0.3197 0.7655; neighbours 1 N at 1.16 Å, 1 P at 1.80 Å
C ×16 at 0.9086 0.7989 0.8052; neighbours 1 N at 1.16 Å, 1 P at 1.80 Å
C ×16 at 0.6626 0.9225 0.6579; neighbours 1 N at 1.16 Å, 1 P at 1.80 Å
N ×16 at 0.9011 0.8711 0.0731; neighbours 1 C at 1.16 Å
N ×16 at 0.8470 0.6628 0.4992; neighbours 1 C at 1.16 Å
N ×16 at 0.9111 0.3638 0.6840; neighbours 1 C at 1.16 Å
Volume 125.6 Å³ per formula unit, formation energy 414 kJ/mol

YAl
Space group Pm-3m (No. 221), 2 atoms in the conventional cell
Cell: a = 3.582 Å
Y ×1 at 0.5000 0.5000 0.5000; neighbours 8 Al at 3.10 Å, 6 Y at 3.58 Å
Al ×1 at 0.0000 0.0000 0.0000; neighbours 8 Y at 3.10 Å
Volume 46.0 Å³ per formula unit, formation energy -91 kJ/mol

Ce3Ga
Space group P6_3/mmc (No. 194), 8 atoms in the conventional cell
Cell: a = 6.826 Å, c = 5.229 Å
Ce ×6 at 0.1798 0.3597 0.2500; neighbours 14 Ce at 3.14–4.99 Å, 4 Ga at 3.18–3.42 Å
Ga ×2 at 0.3333 0.6667 0.7500; neighbours 12 Ce at 3.18–3.42 Å
Volume 105.5 Å³ per formula unit, formation energy -128 kJ/mol

K3Fe8Se8
Space group P-1 (No. 2), 19 atoms in the conventional cell
Cell: a = 7.648 Å, b = 7.682 Å, c = 8.570 Å, α = 116.59 °, β = 96.50 °, γ = 104.57 °
K ×2 at 0.9989 0.2407 0.4798; neighbours 8 Se at 3.27–3.48 Å
K ×1 at 0.0000 0.5000 0.0000; neighbours 8 Se at 3.34–3.41 Å
Fe ×2 at 0.5052 0.6855 0.6207; neighbours 4 Se at 2.49 Å, 1 Fe at 2.64 Å
Fe ×2 at 0.5004 0.1880 0.6244; neighbours 4 Se at 2.49 Å, 1 Fe at 2.66 Å
Fe ×2 at 0.5008 0.9336 0.1301; neighbours 4 Se at 2.47–2.49 Å, 1 Fe at 2.66 Å
Fe ×2 at 0.4950 0.4427 0.1253; neighbours 4 Se at 2.48–2.49 Å, 1 Fe at 2.66 Å
Se ×2 at 0.2745 0.4799 0.3193; neighbours 4 Fe at 2.48 Å, 3 K at 3.27–3.42 Å
Se ×2 at 0.2766 0.9776 0.3193; neighbours 4 Fe at 2.47–2.49 Å, 3 K at 3.29–3.44 Å
Se ×2 at 0.2892 0.7311 0.8210; neighbours 4 Fe at 2.48 Å, 3 K at 3.32–3.48 Å
Se ×2 at 0.2758 0.2300 0.8180; neighbours 4 Fe at 2.47–2.50 Å, 3 K at 3.27–3.44 Å
Volume 420.7 Å³ per formula unit, formation energy -1056 kJ/mol

GaS
Space group P6_3/mmc (No. 194), 8 atoms in the conventional cell
Cell: a = 3.581 Å, c = 15.455 Å
Ga ×4 at 0.3333 0.6667 0.3291; neighbours 3 S at 2.33 Å, 1 Ga at 2.45 Å
S ×4 at 0.3333 0.6667 0.8985; neighbours 3 Ga at 2.33 Å
Volume 42.9 Å³ per formula unit, formation energy -156 kJ/mol

SrMg14Sn
Space group Amm2 (No. 38), 32 atoms in the conventional cell
Cell: a = 10.432 Å, b = 6.449 Å, c = 11.499 Å
Sr ×2 at 0.5000 0.0000 0.6716; neighbours 2 Sn at 3.23 Å, 10 Mg at 3.29–3.34 Å
Mg ×2 at 0.0000 0.5000 0.6706; neighbours 12 Mg at 3.14–3.36 Å
Mg ×2 at 0.0000 0.0000 0.6677; neighbours 12 Mg at 3.15–3.30 Å
Mg ×4 at 0.5000 0.7426 0.4229; neighbours 2 Sn at 3.12–3.47 Å, 8 Mg at 3.13–3.32 Å, 2 Sr at 3.29–3.31 Å
Mg ×4 at 0.0000 0.7552 0.4160; neighbours 12 Mg at 3.12–3.36 Å
Mg ×8 at 0.2392 0.7480 0.5797; neighbours 10 Mg at 3.13–3.37 Å, 1 Sn at 3.28 Å, 1 Sr at 3.34 Å
Mg ×4 at 0.2616 0.0000 0.3313; neighbours 11 Mg at 3.17–3.31 Å, 1 Sn at 3.19 Å
Mg ×4 at 0.2382 0.5000 0.3367; neighbours 11 Mg at 3.12–3.37 Å, 1 Sr at 3.33 Å
Sn ×2 at 0.5000 0.5000 0.6576; neighbours 10 Mg at 3.12–3.47 Å, 2 Sr at 3.23 Å
Volume 386.8 Å³ per formula unit, formation energy -26 kJ/mol

LiFeF3
Space group Cmc2_1 (No. 36), 20 atoms in the conventional cell
Cell: a = 3.216 Å, b = 13.922 Å, c = 4.883 Å
Li ×4 at 0.0000 0.5451 0.0186; neighbours 4 F at 1.86–1.96 Å
Fe ×4 at 0.5000 0.6675 0.4960; neighbours 6 F at 1.97–2.12 Å
F ×4 at 0.5000 0.7567 0.8154; neighbours 3 Fe at 1.99–2.12 Å
F ×4 at 0.5000 0.5784 0.1831; neighbours 2 Li at 1.86 Å, 1 Fe at 1.97 Å
F ×4 at 0.5000 0.9130 0.1559; neighbours 2 Li at 1.86–1.96 Å, 2 Fe at 2.11 Å
Volume 54.6 Å³ per formula unit, formation energy -1323 kJ/mol

---

# Relaxed crystal structures (±0.7 kcal/mol per atom)

### K5C4Br
Space group I4/m (No. 87), 20 atoms in the conventional cell
Cell: a = 9.711 Å, c = 6.191 Å
K ×8 at 0.1073 0.6878 0.5000; neighbours 5 C at 2.96–3.10 Å, 1 Br at 3.21 Å
K ×2 at 0.5000 0.5000 0.5000; neighbours 2 Br at 3.10 Å, 4 C at 3.10 Å
C ×8 at 0.1035 0.6985 0.0000; neighbours 6 K at 2.96–3.10 Å
Br ×2 at 0.0000 0.0000 0.5000; neighbours 6 K at 3.10–3.21 Å
Volume 291.9 Å³ per formula unit, formation energy 297 kcal/mol
Same arrangement of atoms: U5SiS4

### LiV2P3O11
Space group C2 (No. 5), 68 atoms in the conventional cell
Cell: a = 11.363 Å, b = 8.563 Å, c = 8.717 Å, β = 114.72 °
Li ×4 at 0.7448 0.2727 0.8285; neighbours 3 O at 2.08–2.17 Å
V ×4 at 0.1227 0.7620 0.2953; neighbours 6 O at 1.90–2.13 Å
V ×4 at 0.8758 0.2379 0.2119; neighbours 6 O at 1.89–2.08 Å
P ×4 at 0.8880 0.4389 0.5374; neighbours 4 O at 1.50–1.59 Å
P ×4 at 0.8835 0.5610 0.0307; neighbours 4 O at 1.51–1.58 Å
P ×2 at 0.0000 0.9570 0.5000; neighbours 4 O at 1.52 Å
P ×2 at 0.0000 0.0426 0.0000; neighbours 4 O at 1.52–1.55 Å
O ×4 at 0.1930 0.4207 0.9595; neighbours 1 P at 1.51 Å, 1 V at 2.08 Å, 1 Li at 2.10 Å
O ×4 at 0.4344 0.4425 0.8438; neighbours 1 P at 1.52 Å, 1 V at 1.90 Å
O ×4 at 0.8125 0.5708 0.5647; neighbours 1 P at 1.50 Å, 1 V at 1.99 Å
O ×4 at 0.0675 0.6662 0.8162; neighbours 1 P at 1.51 Å, 1 V at 2.13 Å, 1 Li at 2.17 Å
O ×2 at 0.0000 0.4893 0.0000; neighbours 2 P at 1.58 Å
O ×4 at 0.9485 0.3326 0.6886; neighbours 1 P at 1.51 Å, 1 V at 1.99 Å
O ×4 at 0.1030 0.8523 0.4823; neighbours 1 P at 1.53 Å, 1 V at 1.90 Å
O ×4 at 0.8110 0.3447 0.3754; neighbours 1 P at 1.54 Å, 2 V at 2.07 Å
O ×4 at 0.8107 0.6586 0.8709; neighbours 1 P at 1.54 Å, 2 V at 2.05–2.09 Å
O ×2 at 0.0000 0.5173 0.5000; neighbours 2 P at 1.59 Å
O ×4 at 0.1053 0.1487 0.9860; neighbours 1 P at 1.55 Å, 1 V at 1.98 Å, 1 Li at 2.08 Å
O ×4 at 0.5704 0.5537 0.6586; neighbours 1 P at 1.52 Å, 1 V at 1.89 Å
Volume 192.6 Å³ per formula unit, formation energy -1009 kcal/mol